Crystal structures (computed, ±0.05 eV per atom)

Pr3Au6Sn5
Space group Pmmn (No. 59), 28 atoms in the conventional cell
Cell: a = 4.525 Å, b = 13.416 Å, c = 10.206 Å
Pr ×4; neighbours 8 Au at 3.20–3.84 Å, 8 Sn at 3.28–3.75 Å, 4 Pr at 4.22–4.98 Å
Pr ×2; neighbours 10 Au at 3.34–3.92 Å, 6 Sn at 3.41 Å, 4 Pr at 4.22–4.52 Å
Sn ×4; neighbours 5 Au at 2.64–2.76 Å, 5 Pr at 3.28–3.75 Å
Sn ×4; neighbours 5 Au at 2.71–2.97 Å, 1 Sn at 3.17 Å, 4 Pr at 3.32–3.65 Å
Sn ×2; neighbours 6 Au at 2.82–3.15 Å, 2 Sn at 3.17 Å, 4 Pr at 3.37 Å
Au ×4; neighbours 4 Sn at 2.64–2.82 Å, 1 Au at 2.84 Å, 5 Pr at 3.33–3.84 Å
Au ×2; neighbours 4 Sn at 2.73–2.99 Å, 4 Au at 2.96 Å, 4 Pr at 3.29–3.65 Å
Au ×4; neighbours 4 Sn at 2.72–2.82 Å, 2 Au at 2.96 Å, 4 Pr at 3.25–3.60 Å
Au ×2; neighbours 2 Au at 2.84 Å, 6 Sn at 2.97–3.15 Å, 4 Pr at 3.20–3.92 Å
Volume 309.8 Å³ per formula unit, formation energy -9.67 eV per formula unit

NaH9O5
Space group P1 (No. 1), 30 atoms in the conventional cell
Cell: a = 3.975 Å, b = 7.911 Å, c = 8.822 Å, α = 111.72 °, β = 92.95 °, γ = 99.34 °
Na ×1; neighbours 5 O at 2.28–2.50 Å
Na ×1; neighbours 5 O at 2.28–2.47 Å
H ×1; neighbours 1 O at 0.99 Å
H ×1; neighbours 1 O at 0.96 Å
H ×1; neighbours 1 O at 0.96 Å
H ×1; neighbours 1 O at 0.99 Å
H ×1; neighbours 1 O at 0.98 Å
H ×1; neighbours 1 O at 1.00 Å
H ×1; neighbours 1 O at 1.00 Å
H ×1; neighbours 1 O at 0.98 Å
H ×1; neighbours 1 O at 0.99 Å
H ×1; neighbours 1 O at 0.99 Å
H ×1; neighbours 1 O at 0.98 Å
H ×1; neighbours 1 O at 0.98 Å
H ×1; neighbours 1 O at 0.98 Å
H ×1; neighbours 1 O at 0.98 Å
H ×1; neighbours 1 O at 0.97 Å
H ×1; neighbours 1 O at 1.01 Å
H ×1; neighbours 1 O at 1.01 Å
H ×1; neighbours 1 O at 0.97 Å
O ×1; neighbours 1 H at 0.96 Å
O ×1; neighbours 1 H at 0.96 Å
O ×1; neighbours 2 H at 0.98–1.00 Å, 1 Na at 2.28 Å
O ×1; neighbours 2 H at 0.98–1.00 Å, 1 Na at 2.28 Å
O ×1; neighbours 2 H at 0.99 Å, 2 Na at 2.32 Å
O ×1; neighbours 2 H at 0.99 Å, 2 Na at 2.32 Å
O ×1; neighbours 2 H at 0.98 Å, 2 Na at 2.41–2.50 Å
O ×1; neighbours 2 H at 0.98 Å, 2 Na at 2.45–2.47 Å
O ×1; neighbours 2 H at 0.97–1.01 Å
O ×1; neighbours 2 H at 0.97–1.01 Å
Volume 126.2 Å³ per formula unit, formation energy -17.94 eV per formula unit


Crystal structures (±0.03 eV per atom)

Sr3Fe2Cl2O5
Space group I4/mmm (No. 139), 24 atoms in the conventional cell
Cell: a = 3.930 Å, c = 23.575 Å
Sr ×4; neighbours 4 O at 2.52 Å, 5 Cl at 3.00–3.24 Å
Sr ×2; neighbours 12 O at 2.78–2.90 Å
Fe ×4; neighbours 5 O at 1.87–1.98 Å, 1 Cl at 2.97 Å
Cl ×4; neighbours 1 Fe at 2.97 Å, 5 Sr at 3.00–3.24 Å
O ×8; neighbours 2 Fe at 1.98 Å, 4 Sr at 2.52–2.90 Å
O ×2; neighbours 2 Fe at 1.87 Å, 4 Sr at 2.78 Å
Volume 182.1 Å³ per formula unit, formation energy -31.03 eV per formula unit

NdLuS3
Space group Cmcm (No. 63), 20 atoms in the conventional cell
Cell: a = 3.765 Å, b = 12.672 Å, c = 9.662 Å
Nd ×4; neighbours 6 S at 2.76 Å
Lu ×4; neighbours 8 S at 2.65–3.44 Å
S ×4; neighbours 2 Lu at 2.65 Å, 2 Nd at 2.76 Å
S ×8; neighbours 2 Nd at 2.77 Å, 3 Lu at 2.79–3.44 Å
Volume 115.2 Å³ per formula unit, formation energy -11.29 eV per formula unit